## Crystal structures (computed, machine-learned potential, ±0.7 kcal/mol per atom)

### Tl3Fe2S4
Space group Pnma (No. 62), 36 atoms in the conventional cell
Cell: a = 7.361 Å, b = 10.793 Å, c = 11.000 Å
Tl ×8 at 0.9550 0.0776 0.6349; neighbours 5 S at 3.10–3.31 Å
Tl ×4 at 0.4133 0.2500 0.2248; neighbours 6 S at 3.01–3.20 Å
Fe ×8 at 0.5366 0.8770 0.4642; neighbours 4 S at 2.26–2.31 Å
S ×4 at 0.2650 0.7500 0.9711; neighbours 2 Fe at 2.28 Å, 4 Tl at 3.01–3.31 Å
S ×8 at 0.6403 0.4462 0.3786; neighbours 2 Fe at 2.26–2.29 Å, 4 Tl at 3.11–3.30 Å
S ×4 at 0.8801 0.7500 0.1691; neighbours 2 Fe at 2.31 Å, 4 Tl at 3.10–3.11 Å
Volume 218.5 Å³ per formula unit, formation energy -89 kcal/mol

### K2OsCl6
Space group Fm-3m (No. 225), 36 atoms in the conventional cell
Cell: a = 9.671 Å
K ×8 at 0.2500 0.2500 0.7500; neighbours 12 Cl at 3.42 Å
Os ×4 at 0.0000 0.0000 0.5000; neighbours 6 Cl at 2.33 Å
Cl ×24 at 0.0000 0.0000 0.2589; neighbours 1 Os at 2.33 Å, 4 K at 3.42 Å
Volume 226.1 Å³ per formula unit, formation energy -287 kcal/mol

---

## Crystal structure (±0.05 eV per atom)

### Nd3In
Space group Pm-3m (No. 221), 4 atoms in the conventional cell
Cell: a = 4.884 Å
Nd ×3 at 0.5000 0.0000 0.0000
In ×1 at 0.5000 0.5000 0.5000
Volume 116.5 Å³ per formula unit, formation energy -1.50 eV per formula unit
Same arrangement of atoms: Gd3Ga, Tm3Pb, YbTh3, Hf3Au